# Crystal structures (computed, from a machine-learned potential, ±0.7 kcal/mol per atom)

### NaTiSnP3O12
Space group R3c (No. 161), 108 atoms in the conventional cell
Cell: a = 8.552 Å, c = 21.889 Å
Na ×6 at 0.6667 0.3333 0.8327; neighbours 6 O at 2.42–2.46 Å
Ti ×6 at 0.6667 0.3333 0.6883; neighbours 6 O at 1.91–1.97 Å
Sn ×6 at 0.6667 0.3333 0.9788; neighbours 6 O at 1.98–2.01 Å
P ×18 at 0.6260 0.9555 0.9171; neighbours 4 O at 1.52–1.53 Å
O ×18 at 0.7006 0.5242 0.7465; neighbours 1 P at 1.53 Å, 1 Ti at 1.97 Å, 1 Na at 2.42 Å
O ×18 at 0.6526 0.1456 0.9200; neighbours 1 P at 1.53 Å, 1 Sn at 2.01 Å, 1 Na at 2.46 Å
O ×18 at 0.5281 0.8437 0.9738; neighbours 1 P at 1.53 Å, 1 Ti at 1.91 Å
O ×18 at 0.7919 0.8155 0.6926; neighbours 1 P at 1.52 Å, 1 Sn at 1.98 Å
Volume 231.1 Å³ per formula unit, formation energy -1083 kcal/mol
Same arrangement of atoms: CaCrTiP3O12, NaAlNbP3O12, NaGaNbP3O12, NaInTaP3O12

---

### Na5Y3SnP6O24
Space group P1 (No. 1), 117 atoms in the conventional cell
Cell: a = 8.964 Å, b = 8.996 Å, c = 22.314 Å, α = 89.58 °, β = 89.97 °, γ = 60.57 °
Na: neighbours 5 to 9 O at 2.26–3.04 Å
Y: neighbours 6 to 7 O at 2.14–2.63 Å
Sn: neighbours 6 O at 2.01–2.07 Å
P: neighbours 4 O at 1.51–1.58 Å
O: neighbours 1 P at 1.51–1.58 Å, 0 to 2 Y at 2.14–2.63 Å, 0 to 3 Na at 2.26–3.04 Å, 0 to 1 Sn at 2.01–2.07 Å
Volume 522.4 Å³ per formula unit, formation energy -2589 kcal/mol

---

### Na3ZnSnP3O12
Space group Cc (No. 9), 80 atoms in the conventional cell
Cell: a = 15.275 Å, b = 8.815 Å, c = 8.792 Å, β = 124.92 °
Na ×4 at 0.7488 0.2737 0.4829; neighbours 6 O at 2.28–2.62 Å
Na ×4 at 0.5005 0.8864 0.7410; neighbours 8 O at 2.35–3.02 Å
Na ×4 at 0.8238 0.0583 0.8943; neighbours 9 O at 2.31–3.03 Å
Zn ×4 at 0.8983 0.2513 0.3568; neighbours 6 O at 1.96–2.20 Å
Sn ×4 at 0.6024 0.7455 0.1496; neighbours 6 O at 1.98–2.08 Å
P ×4 at 0.9975 0.0458 0.7660; neighbours 4 O at 1.50–1.56 Å
P ×4 at 0.6457 0.1024 0.0532; neighbours 4 O at 1.50–1.57 Å
P ×4 at 0.8543 0.6097 0.4530; neighbours 4 O at 1.49–1.57 Å
O ×4 at 0.8474 0.4391 0.4403; neighbours 1 P at 1.51 Å, 1 Zn at 2.13 Å, 2 Na at 2.28–2.37 Å
O ×4 at 0.6548 0.9243 0.0669; neighbours 1 P at 1.57 Å, 1 Sn at 2.08 Å, 3 Na at 2.48–2.62 Å
O ×4 at 0.5576 0.4389 0.7161; neighbours 1 P at 1.54 Å, 1 Sn at 1.98 Å, 1 Na at 3.03 Å
O ×4 at 0.9383 0.9596 0.8276; neighbours 1 P at 1.50 Å, 1 Zn at 2.02 Å, 1 Na at 2.31 Å
O ×4 at 0.7420 0.1667 0.2290; neighbours 1 P at 1.51 Å, 1 Zn at 2.11 Å, 2 Na at 2.35–2.37 Å
O ×4 at 0.7591 0.6865 0.2740; neighbours 1 P at 1.56 Å, 1 Sn at 2.05 Å, 2 Na at 2.44–2.50 Å
O ×4 at 0.6442 0.1301 0.8756; neighbours 1 P at 1.57 Å, 1 Sn at 2.03 Å, 2 Na at 2.73–2.80 Å
O ×4 at 0.8622 0.6672 0.6202; neighbours 1 P at 1.49 Å, 1 Zn at 1.96 Å, 2 Na at 2.97–3.02 Å
O ×4 at 0.5440 0.1528 0.0267; neighbours 1 P at 1.50 Å, 1 Zn at 2.02 Å, 1 Na at 2.35 Å
O ×4 at 0.9534 0.6692 0.4598; neighbours 1 P at 1.57 Å, 1 Sn at 2.04 Å, 2 Na at 2.46–2.95 Å
O ×4 at 0.9194 0.1473 0.6029; neighbours 1 P at 1.52 Å, 1 Zn at 2.20 Å, 3 Na at 2.39–2.45 Å
O ×4 at 0.5862 0.6486 0.9241; neighbours 1 P at 1.56 Å, 1 Sn at 2.04 Å, 2 Na at 2.33–2.51 Å
Volume 242.7 Å³ per formula unit, formation energy -1110 kcal/mol